Crystal structures of CaMg6CrO8 (calculated, machine-learned potential, ±10 kJ/mol)

a) P4/mmm, 159.8 Å³ per formula unit, relative energy 0.0 kJ/mol; a = 4.341 Å, c = 8.484 Å
   Ca: 6 O at 2.17–2.25 Å
   Mg: 6 O at 1.99–2.17 Å
   Cr: 6 O at 2.14–2.17 Å
   O: 2 to 6 Mg at 1.99–2.17 Å, 0 to 2 Ca at 2.17–2.25 Å, 0 to 2 Cr at 2.14–2.17 Å

b) P4/mmm, 160.6 Å³ per formula unit, relative energy 9.2 kJ/mol; a = 4.350 Å, c = 8.488 Å
   Ca: 6 O at 2.17–2.23 Å
   Mg: 6 O at 2.07–2.18 Å
   Cr: 6 O at 2.01–2.17 Å
   O: 0 to 2 Cr at 2.01–2.17 Å, 4 to 6 Mg at 2.07–2.18 Å, 0 to 2 Ca at 2.17–2.23 Å

* * *

Crystal structures of CaCr2O4 (±5 kJ/mol)

a) Imma, 80.9 Å³ per formula unit, relative energy 237.2 kJ/mol; a = 6.063 Å, b = 6.307 Å, c = 8.468 Å
   Ca: 6 O at 2.23–2.26 Å
   Cr: 4 to 6 O at 1.84–2.06 Å
   O: 2 to 3 Cr at 1.84–2.06 Å, 1 to 2 Ca at 2.23–2.26 Å
b) P3m1, 81.7 Å³ per formula unit, relative energy 114.4 kJ/mol; a = 6.081 Å, c = 15.308 Å
   Ca: 4 to 6 O at 2.13–2.31 Å
   Cr: 4 to 6 O at 1.89–2.18 Å
   O: 2 to 4 Cr at 1.89–2.18 Å, 0 to 2 Ca at 2.13–2.31 Å
c) Imma, 79.4 Å³ per formula unit, relative energy 96.8 kJ/mol; a = 6.108 Å, b = 6.166 Å, c = 8.438 Å
   Ca: 6 O at 2.25–2.30 Å
   Cr: 6 O at 2.00–2.05 Å
   O: 3 Cr at 2.00–2.05 Å, 1 to 2 Ca at 2.25–2.30 Å
d) Pnma, 70.9 Å³ per formula unit, relative energy 0.0 kJ/mol; a = 9.043 Å, b = 2.965 Å, c = 10.585 Å
   Ca: 8 O at 2.34–2.49 Å
   Cr: 6 O at 1.98–2.04 Å
   O: 3 Cr at 1.98–2.04 Å, 2 Ca at 2.34–2.49 Å

* * *

Relaxed crystal structures (±3 kJ/mol per atom)

### CaCr2O4
Space group R3m (No. 160), 42 atoms in the conventional cell
Cell: a = 5.883 Å, c = 16.637 Å
Ca ×3 at 0.0000 0.0000 0.9806
Ca ×3 at 0.6667 0.3333 0.9684
Cr ×3 at 0.3333 0.6667 0.8143
Cr ×9 at 0.8299 0.1701 0.7986
O ×3 at 0.6667 0.3333 0.7386
O ×3 at 0.0000 0.0000 0.8540
O ×9 at 0.5039 0.0078 0.8673
O ×9 at 0.1693 0.8307 0.7370
Volume 83.1 Å³ per formula unit, formation energy -1747 kJ/mol

---

### CaCr2O4
Space group C2/m (No. 12), 28 atoms in the conventional cell
Cell: a = 13.354 Å, b = 3.041 Å, c = 9.274 Å, β = 126.22 °
Ca ×4 at 0.1496 0.5000 0.1679
Cr ×4 at 0.3625 0.0000 0.1751
Cr ×4 at 0.3608 0.5000 0.5276
O ×4 at 0.6330 0.5000 0.6877
O ×4 at 0.5417 0.0000 0.3066
O ×4 at 0.3385 0.5000 0.0038
O ×4 at 0.2402 0.0000 0.3827
Volume 76.0 Å³ per formula unit, formation energy -1678 kJ/mol

---

### CaCr2O4
Space group Fd-3m (No. 227), 56 atoms in the conventional cell, origin choice 2
Cell: a = 8.659 Å
Ca ×8 at 0.3750 0.3750 0.3750
Cr ×16 at 0.2500 0.2500 0.0000
O ×32 at 0.2308 0.2308 0.2308
Volume 81.2 Å³ per formula unit, formation energy -1771 kJ/mol
Same arrangement of atoms: Co2NiS4, CdGd2O4, ZnMn2S4, ZnTi2O4

---

### CaCrO2
Space group C2/m (No. 12), 32 atoms in the conventional cell
Cell: a = 18.003 Å, b = 3.049 Å, c = 8.713 Å, β = 107.45 °
Ca ×4 at 0.8543 0.5000 0.8349
Ca ×4 at 0.5282 0.5000 0.7263
Cr ×4 at 0.6243 0.0000 0.4956
Cr ×4 at 0.6897 0.5000 0.8749
O ×4 at 0.8575 0.0000 0.3550
O ×4 at 0.8842 0.5000 0.1119
O ×4 at 0.6068 0.5000 0.3246
O ×4 at 0.7661 0.0000 0.8822
Volume 57.0 Å³ per formula unit, formation energy -900 kJ/mol

---

### CaCr2O6
Space group P1 (No. 1), 18 atoms in the conventional cell
Cell: a = 3.845 Å, b = 6.398 Å, c = 9.433 Å, α = 91.14 °, β = 90.08 °, γ = 90.07 °
Ca ×1 at 0.3249 0.3534 0.2069
Ca ×1 at 0.8290 0.1464 0.7930
Cr ×1 at 0.5345 0.9135 0.0629
Cr ×1 at 0.0337 0.5869 0.9371
Cr ×1 at 0.8149 0.5745 0.4807
Cr ×1 at 0.3159 0.9251 0.5193
O ×1 at 0.2692 0.5117 0.8061
O ×1 at 0.7709 0.9891 0.1939
O ×1 at 0.3230 0.0359 0.6852
O ×1 at 0.8204 0.4641 0.3148
O ×1 at 0.3157 0.6412 0.4710
O ×1 at 0.8164 0.8584 0.5291
O ×1 at 0.3062 0.1066 0.9973
O ×1 at 0.8063 0.3934 0.0027
O ×1 at 0.2935 0.6740 0.0862
O ×1 at 0.7930 0.8262 0.9140
O ×1 at 0.8078 0.4073 0.6032
O ×1 at 0.3084 0.0922 0.3967
Volume 116.0 Å³ per formula unit, formation energy -1854 kJ/mol

---

### CaCrO3
Space group Pnma (No. 62), 20 atoms in the conventional cell
Cell: a = 5.345 Å, b = 7.420 Å, c = 5.240 Å
Ca ×4 at 0.0400 0.7500 0.9930
Cr ×4 at 0.0000 0.5000 0.5000
O ×4 at 0.5150 0.2500 0.9322
O ×8 at 0.2939 0.9650 0.7146
Volume 52.0 Å³ per formula unit, formation energy -1267 kJ/mol

* * *

Crystal structures of CaMg14Cr (±10 kJ/mol)

a) Amm2, 371.2 Å³ per formula unit, energy above the lowest 0.0 kJ/mol
   Ca: 2 Cr at 3.20 Å, 10 Mg at 3.23–3.24 Å
   Mg: 8 to 12 Mg at 3.10–3.30 Å, 0 to 2 Cr at 3.06–3.36 Å, 0 to 2 Ca at 3.23–3.24 Å
   Cr: 10 Mg at 3.06–3.36 Å, 2 Ca at 3.20 Å
b) P-6m2, 371.7 Å³ per formula unit, energy above the lowest 1.8 kJ/mol
   Ca: 12 Mg at 3.23–3.28 Å
   Mg: 10 to 12 Mg at 3.08–3.32 Å, 0 to 2 Ca at 3.23–3.28 Å, 0 to 2 Cr at 3.06–3.23 Å
   Cr: 12 Mg at 3.06–3.23 Å

* * *

Crystal structures of Ca4CrN4 (±6 kJ/mol)

a) P-1, 136.1 Å³ per formula unit, energy above the lowest 18.2 kJ/mol; a = 5.898 Å, b = 5.997 Å, c = 8.749 Å, α = 71.5 °, β = 79.4 °, γ = 68.4 °
   Ca: 4 to 6 N at 2.35–3.03 Å
   Cr: 4 N at 1.87–1.92 Å
   N: 1 Cr at 1.87–1.92 Å, 5 Ca at 2.35–3.03 Å
b) Pnma, 148.4 Å³ per formula unit, energy above the lowest 0.0 kJ/mol; a = 11.059 Å, b = 4.910 Å, c = 10.935 Å
   Ca: 4 to 6 N at 2.29–3.15 Å
   Cr: 3 N at 1.70–1.76 Å
   N: 0 to 1 Cr at 1.70–1.76 Å, 5 Ca at 2.29–3.15 Å

* * *

Crystal structures of Ca2CrN3 (±7 meV/atom)

1) Amm2, 104.2 Å³ per formula unit, energy above the lowest 484 meV/atom; a = 4.970 Å, b = 8.057 Å, c = 10.410 Å
   Ca: 5 N at 2.38–2.96 Å
   Cr: 3 N at 1.69–1.82 Å
   N: 1 Cr at 1.69–1.82 Å, 3 to 5 Ca at 2.38–2.96 Å

2) Cmce, 82.1 Å³ per formula unit, energy above the lowest 0 meV/atom; a = 5.437 Å, b = 10.407 Å, c = 11.608 Å
   Ca: 7 to 9 N at 2.38–3.21 Å
   Cr: 4 N at 1.74–1.79 Å
   N: 1 to 2 Cr at 1.74–1.79 Å, 5 to 6 Ca at 2.38–3.21 Å

* * *

Crystal structures of Ca4Mn3CrO11 (±12 kJ/mol)

a) P1, 214.6 Å³ per formula unit, relative energy 0.0 kJ/mol; a = 5.330 Å, b = 10.612 Å, c = 15.180 Å, α = 89.7 °, β = 89.9 °, γ = 89.6 °
   Ca: 6 to 12 O at 2.22–3.15 Å
   Mn: 4 to 6 O at 1.82–2.05 Å
   Cr: 4 to 6 O at 1.70–2.12 Å
   O: 0 to 2 Mn at 1.82–2.05 Å, 2 to 4 Ca at 2.22–3.15 Å, 0 to 2 Cr at 1.70–2.12 Å
b) P1, 211.0 Å³ per formula unit, relative energy 3.7 kJ/mol; a = 7.436 Å, b = 7.506 Å, c = 7.564 Å, α = 90.6 °, β = 90.4 °, γ = 90.0 °
   Ca: 8 to 11 O at 2.27–3.14 Å
   Mn: 5 to 6 O at 1.85–2.00 Å
   Cr: 5 to 6 O at 1.71–2.05 Å
   O: 0 to 2 Cr at 1.71–2.05 Å, 0 to 2 Mn at 1.85–2.00 Å, 3 to 4 Ca at 2.27–3.14 Å

* * *

Relaxed crystal structures (±0.05 eV/atom)

CaCrN2
Space group P4/nmm (No. 129), 8 atoms in the conventional cell, origin choice 2
Cell: a = 3.675 Å, c = 7.331 Å
Ca ×2 at 0.2500 0.2500 0.1608; neighbours 9 N at 2.39–3.09 Å
Cr ×2 at 0.2500 0.2500 0.5937; neighbours 5 N at 1.77–1.96 Å
N ×2 at 0.2500 0.7500 0.5000; neighbours 4 Cr at 1.96 Å, 4 Ca at 3.09 Å
N ×2 at 0.2500 0.2500 0.8354; neighbours 1 Cr at 1.77 Å, 5 Ca at 2.39–2.60 Å
Volume 49.5 Å³ per formula unit, formation energy -0.746 eV/atom
Same arrangement of atoms: BaZrN2, SrIrN2, SrTiN2, BaSnN2

LiCd3
Space group Fm-3m (No. 225), 16 atoms in the conventional cell
Cell: a = 6.732 Å
Li ×4 at 0.5000 0.5000 0.5000; neighbours 14 Cd at 2.91–3.37 Å
Cd ×8 at 0.7500 0.7500 0.7500; neighbours 4 Li at 2.91 Å, 10 Cd at 2.91–3.37 Å
Cd ×4 at 0.0000 0.0000 0.0000; neighbours 8 Cd at 2.91 Å, 6 Li at 3.37 Å
Volume 76.3 Å³ per formula unit, formation energy -0.170 eV/atom
Same arrangement of atoms: Mn3Si, LuAg3, Fe3Ga, Cu3Al